## Crystal structures (computed, ±6 kJ/mol per atom)

### U
Space group Pm-3m (No. 221), 1 atoms in the conventional cell
Cell: a = 2.691 Å
U ×1; neighbours 26 U at 2.69–4.66 Å
Volume 19.5 Å³ per formula unit, formation energy 31 kJ/mol

---

### U
Space group I4/mmm (No. 139), 2 atoms in the conventional cell
Cell: a = 3.721 Å, c = 3.005 Å
U ×2; neighbours 22 U at 3.00–4.78 Å
Volume 20.8 Å³ per formula unit, formation energy 8 kJ/mol

---

### YU3
Space group I4/mmm (No. 139), 8 atoms in the conventional cell
Cell: a = 4.593 Å, c = 9.306 Å
Y ×2; neighbours 14 U at 3.25–4.65 Å, 4 Y at 4.59 Å
U ×4; neighbours 14 U at 3.25–4.65 Å, 4 Y at 3.27 Å
U ×2; neighbours 6 Y at 3.25–4.65 Å, 12 U at 3.27–4.59 Å
Volume 98.2 Å³ per formula unit, formation energy 164 kJ/mol
Same arrangement of atoms: NpPa3

---

### YbU3
Space group Cmcm (No. 63), 16 atoms in the conventional cell
Cell: a = 6.403 Å, b = 11.669 Å, c = 5.078 Å
Yb ×4; neighbours 13 U at 3.28–4.61 Å, 4 Yb at 4.17 Å
U ×8; neighbours 12 U at 2.60–4.60 Å, 4 Yb at 3.30–3.46 Å
U ×4; neighbours 10 U at 2.60–4.21 Å, 5 Yb at 3.28–4.61 Å
Volume 94.8 Å³ per formula unit, formation energy 127 kJ/mol

---

### Yb3U
Space group Fm-3m (No. 225), 16 atoms in the conventional cell
Cell: a = 8.067 Å
Yb ×8; neighbours 10 Yb at 3.49–4.03 Å, 4 U at 3.49 Å
Yb ×4; neighbours 8 Yb at 3.49 Å, 6 U at 4.03 Å
U ×4; neighbours 14 Yb at 3.49–4.03 Å
Volume 131.3 Å³ per formula unit, formation energy 157 kJ/mol
Same arrangement of atoms: Nb3Cr, Cu3Sn, K3Ir, Yb3Ce

---

### U3Zr
Space group I4/mmm (No. 139), 8 atoms in the conventional cell
Cell: a = 4.313 Å, c = 9.663 Å
Zr ×2; neighbours 12 U at 3.05–3.24 Å, 4 Zr at 4.31 Å
U ×4; neighbours 14 U at 3.05–4.83 Å, 4 Zr at 3.24 Å
U ×2; neighbours 4 Zr at 3.05 Å, 12 U at 3.24–4.31 Å
Volume 89.9 Å³ per formula unit, formation energy 102 kJ/mol

---

### UZr2
Space group P6/mmm (No. 191), 3 atoms in the conventional cell
Cell: a = 5.219 Å, c = 2.993 Å
Zr ×2; neighbours 11 Zr at 2.99–4.25 Å, 6 U at 3.36 Å
U ×1; neighbours 2 U at 2.99 Å, 12 Zr at 3.36 Å
Volume 70.6 Å³ per formula unit, formation energy 68 kJ/mol

---

### V
Space group Im-3m (No. 229), 2 atoms in the conventional cell
Cell: a = 3.012 Å
V ×2; neighbours 14 V at 2.61–3.01 Å
Volume 13.7 Å³ per formula unit, formation energy 0 kJ/mol
Same arrangement of atoms: La, Re, Gd, Sr